## Crystal structures (calculated, from a machine-learned potential, ±1.2 kcal/mol per atom)

### Sr2YMn2GaO7
Space group Ima2 (No. 46), 52 atoms in the conventional cell
Cell: a = 22.109 Å, b = 5.797 Å, c = 5.621 Å
Sr ×8; neighbours 8 O at 2.47–3.13 Å
Y ×4; neighbours 8 O at 2.24–2.88 Å
Mn ×8; neighbours 5 O at 2.05–2.17 Å
Ga ×4; neighbours 4 O at 1.82–1.89 Å
O ×8; neighbours 2 Mn at 2.07–2.12 Å, 2 Y at 2.24–2.67 Å, 2 Sr at 2.58–2.93 Å
O ×4; neighbours 2 Ga at 1.88 Å, 2 Sr at 2.51 Å
O ×8; neighbours 1 Ga at 1.82 Å, 1 Mn at 2.17 Å, 3 Sr at 2.47–3.07 Å
O ×8; neighbours 2 Mn at 2.05 Å, 2 Y at 2.24–2.88 Å, 2 Sr at 2.51–3.13 Å
Volume 180.1 Å³ per formula unit, formation energy -832 kcal/mol

### MnPd2Ga
Space group P4/mmm (No. 123), 4 atoms in the conventional cell
Cell: a = 4.276 Å, c = 3.179 Å
Mn ×1; neighbours 8 Pd at 2.66 Å, 4 Ga at 3.02 Å, 2 Mn at 3.18 Å
Ga ×1; neighbours 8 Pd at 2.66 Å, 4 Mn at 3.02 Å
Pd ×2; neighbours 4 Ga at 2.66 Å, 4 Mn at 2.66 Å, 6 Pd at 3.02–3.18 Å
Volume 58.1 Å³ per formula unit, formation energy -57 kcal/mol
Same arrangement of atoms: Rh2CdAl, Hf2MoIn, Mg2AuHg, MgSc2Ag

### MnPd2Ga
Space group P4mm (No. 99), 4 atoms in the conventional cell
Cell: a = 3.305 Å, c = 5.428 Å
Mn ×1; neighbours 6 Pd at 2.60–2.77 Å, 4 Ga at 2.82 Å, 4 Mn at 3.30 Å
Ga ×1; neighbours 6 Pd at 2.57–2.73 Å, 4 Mn at 2.82 Å
Pd ×1; neighbours 4 Mn at 2.60 Å, 2 Ga at 2.70–2.73 Å, 8 Pd at 2.85–3.30 Å
Pd ×1; neighbours 4 Ga at 2.57 Å, 2 Mn at 2.66–2.77 Å, 8 Pd at 2.85–3.30 Å
Volume 59.3 Å³ per formula unit, formation energy -45 kcal/mol

---

## Crystal structures (±5 kJ/mol per atom)

### MnPd2Ga
Space group Fm-3m (No. 225), 16 atoms in the conventional cell
Cell: a = 6.137 Å
Mn ×4 at 0.0000 0.0000 0.0000
Ga ×4 at 0.0000 0.5000 0.0000
Pd ×8 at 0.7500 0.2500 0.2500
Volume 57.8 Å³ per formula unit, formation energy -245 kJ/mol

### MnPtGa
Space group P6_3/mmc (No. 194), 6 atoms in the conventional cell
Cell: a = 4.313 Å, c = 5.544 Å
Mn ×2 at 0.0000 0.0000 0.5000
Ga ×2 at 0.6667 0.3333 0.2500
Pt ×2 at 0.3333 0.6667 0.2500
Volume 44.7 Å³ per formula unit, formation energy -175 kJ/mol

### MnPtGa
Space group F-43m (No. 216), 12 atoms in the conventional cell
Cell: a = 5.841 Å
Mn ×4 at 0.7500 0.7500 0.7500
Ga ×4 at 0.0000 0.0000 0.0000
Pt ×4 at 0.2500 0.7500 0.7500
Volume 49.8 Å³ per formula unit, formation energy -73 kJ/mol

### MnRh2Ga
Space group Fm-3m (No. 225), 16 atoms in the conventional cell
Cell: a = 6.013 Å
Mn ×4 at 0.5000 0.5000 0.5000
Ga ×4 at 0.0000 0.0000 0.0000
Rh ×8 at 0.7500 0.2500 0.7500
Volume 54.3 Å³ per formula unit, formation energy -249 kJ/mol

### Mn2RhGa
Space group F-43m (No. 216), 16 atoms in the conventional cell
Cell: a = 5.995 Å
Mn ×4 at 0.0000 0.0000 0.0000
Mn ×4 at 0.2500 0.7500 0.7500
Ga ×4 at 0.5000 0.0000 0.0000
Rh ×4 at 0.2500 0.2500 0.7500
Volume 53.9 Å³ per formula unit, formation energy -144 kJ/mol

### MnRuGa
Space group F-43m (No. 216), 12 atoms in the conventional cell
Cell: a = 5.800 Å
Mn ×4 at 0.5000 0.5000 0.5000
Ga ×4 at 0.2500 0.2500 0.2500
Ru ×4 at 0.5000 0.0000 0.5000
Volume 48.8 Å³ per formula unit, formation energy 56 kJ/mol